## Crystal structures (calculated, ±0.07 eV/atom)

### InFe2N2
Space group R-3m (No. 166), 15 atoms in the conventional cell
Cell: a = 3.296 Å, c = 21.950 Å
In ×3 at 0.6667 0.3333 0.8333; neighbours 2 N at 2.48 Å
Fe ×6 at 0.0000 0.0000 0.7066; neighbours 4 N at 1.93–2.05 Å, 3 Fe at 2.59 Å
N ×6 at 0.6667 0.3333 0.9463; neighbours 4 Fe at 1.93–2.05 Å, 1 In at 2.48 Å
Volume 68.8 Å³ per formula unit, formation energy 0.187 eV/atom

### SiN3F7
Space group P1 (No. 1), 22 atoms in the conventional cell
Cell: a = 5.220 Å, b = 8.594 Å, c = 8.751 Å, α = 87.81 °, β = 88.85 °, γ = 88.99 °
Si ×1 at 0.0225 0.9759 0.5021; neighbours 4 F at 1.55 Å
Si ×1 at 0.0136 0.5174 0.9803; neighbours 4 F at 1.55 Å
N ×1 at 0.6220 0.2109 0.2015; neighbours 1 F at 1.32 Å
N ×1 at 0.6558 0.8092 0.7944; neighbours 1 F at 1.32 Å
N ×1 at 0.4936 0.2983 0.7578; neighbours 1 F at 1.32 Å
N ×1 at 0.5126 0.7419 0.3052; neighbours 1 F at 1.32 Å
N ×1 at 0.0133 0.3939 0.4744; neighbours 1 F at 1.31 Å
N ×1 at 0.0469 0.0115 0.9991; neighbours 1 F at 1.32 Å
F ×1 at 0.5089 0.3063 0.2970; neighbours 1 N at 1.32 Å
F ×1 at 0.4775 0.7297 0.7293; neighbours 1 N at 1.32 Å
F ×1 at 0.7039 0.2258 0.8058; neighbours 1 N at 1.32 Å
F ×1 at 0.6824 0.8183 0.2190; neighbours 1 N at 1.32 Å
F ×1 at 0.7406 0.0374 0.5074; neighbours 1 Si at 1.55 Å
F ×1 at 0.0225 0.7951 0.5051; neighbours 1 Si at 1.55 Å
F ×1 at 0.0361 0.5206 0.8032; neighbours 1 Si at 1.55 Å
F ×1 at 0.7252 0.5240 0.0284; neighbours 1 Si at 1.56 Å
F ×1 at 0.1657 0.0312 0.6433; neighbours 1 Si at 1.55 Å
F ×1 at 0.1575 0.0383 0.3531; neighbours 1 Si at 1.55 Å
F ×1 at 0.1504 0.6606 0.0416; neighbours 1 Si at 1.55 Å
F ×1 at 0.1384 0.3657 0.0482; neighbours 1 Si at 1.55 Å
F ×1 at 0.8115 0.4813 0.5054; neighbours 1 N at 1.31 Å
F ×1 at 0.2992 0.0068 0.9983; neighbours 1 N at 1.32 Å
Volume 196.1 Å³ per formula unit, formation energy -0.909 eV/atom

### DyThRu2
Space group Fm-3m (No. 225), 16 atoms in the conventional cell
Cell: a = 6.892 Å
Dy ×4 at 0.5000 0.5000 0.0000; neighbours 8 Ru at 2.98 Å, 6 Th at 3.45 Å
Th ×4 at 0.0000 0.0000 0.5000; neighbours 8 Ru at 2.98 Å, 6 Dy at 3.45 Å, 12 Th at 4.87 Å
Ru ×8 at 0.2500 0.7500 0.2500; neighbours 4 Th at 2.98 Å, 4 Dy at 2.98 Å, 6 Ru at 3.45 Å
Volume 81.8 Å³ per formula unit, formation energy -0.398 eV/atom

### MnH6O3F3
Space group P2_1/c (No. 14), 52 atoms in the conventional cell
Cell: a = 6.412 Å, b = 9.352 Å, c = 8.501 Å, β = 100.75 °
Mn ×2 at 0.0000 0.5000 0.0000; neighbours 4 F at 1.85–1.87 Å, 2 O at 2.14 Å
Mn ×2 at 0.5000 0.5000 0.5000; neighbours 2 F at 1.81 Å, 4 O at 1.99–2.13 Å
H ×4 at 0.2408 0.7462 0.0411; neighbours 1 O at 0.97 Å
H ×4 at 0.2394 0.6853 0.2127; neighbours 1 O at 0.97 Å
H ×4 at 0.8728 0.5982 0.6370; neighbours 1 O at 0.98 Å
H ×4 at 0.7593 0.7200 0.5197; neighbours 1 O at 0.98 Å
H ×4 at 0.2955 0.5425 0.7593; neighbours 1 O at 0.97 Å
H ×4 at 0.5401 0.5729 0.8230; neighbours 1 O at 0.98 Å
O ×4 at 0.1611 0.6878 0.1035; neighbours 2 H at 0.97 Å, 1 Mn at 2.14 Å
O ×4 at 0.7629 0.6171 0.5425; neighbours 2 H at 0.98 Å, 1 Mn at 1.99 Å
O ×4 at 0.4320 0.5575 0.7274; neighbours 2 H at 0.97 Å, 1 Mn at 2.13 Å
F ×4 at 0.0431 0.5509 0.7987; neighbours 1 Mn at 1.85 Å
F ×4 at 0.2508 0.3936 0.0311; neighbours 1 Mn at 1.87 Å
F ×4 at 0.3500 0.6534 0.4113; neighbours 1 Mn at 1.81 Å
Volume 125.2 Å³ per formula unit, formation energy -1.637 eV/atom

### MgH6SiO6
Space group P2_1 (No. 4), 28 atoms in the conventional cell
Cell: a = 5.079 Å, b = 5.152 Å, c = 7.287 Å, β = 90.02 °
Mg ×2 at 0.7524 0.4916 0.2513; neighbours 6 O at 2.05–2.12 Å
Si ×2 at 0.2528 0.9924 0.2493; neighbours 6 O at 1.77–1.81 Å
H ×2 at 0.4577 0.1996 0.4897; neighbours 1 O at 0.97 Å
H ×2 at 0.9640 0.2992 0.9858; neighbours 1 O at 0.97 Å
H ×2 at 0.3043 0.4527 0.7758; neighbours 1 O at 0.98 Å
H ×2 at 0.7746 0.0495 0.7289; neighbours 1 O at 0.98 Å
H ×2 at 0.9349 0.1480 0.4454; neighbours 1 O at 0.98 Å
H ×2 at 0.4128 0.3062 0.0524; neighbours 1 O at 0.98 Å
O ×2 at 0.3681 0.0338 0.4789; neighbours 1 H at 0.97 Å, 1 Si at 1.79 Å, 1 Mg at 2.07 Å
O ×2 at 0.8670 0.4612 0.9795; neighbours 1 H at 0.97 Å, 1 Si at 1.78 Å, 1 Mg at 2.07 Å
O ×2 at 0.8911 0.1914 0.6910; neighbours 1 H at 0.98 Å, 1 Si at 1.77 Å, 1 Mg at 2.12 Å
O ×2 at 0.4430 0.3298 0.8101; neighbours 1 H at 0.98 Å, 1 Si at 1.81 Å, 1 Mg at 2.05 Å
O ×2 at 0.9512 0.1524 0.3119; neighbours 1 H at 0.98 Å, 1 Si at 1.80 Å, 1 Mg at 2.07 Å
O ×2 at 0.4038 0.2912 0.1865; neighbours 1 H at 0.98 Å, 1 Si at 1.78 Å, 1 Mg at 2.10 Å
Volume 95.3 Å³ per formula unit, formation energy -1.856 eV/atom

### CoY2MnO6
Space group P2_1/c (No. 14), 20 atoms in the conventional cell
Cell: a = 5.213 Å, b = 5.577 Å, c = 9.060 Å, β = 124.70 °
Y ×4 at 0.7294 0.5741 0.2494; neighbours 9 O at 2.23–3.13 Å
Mn ×2 at 0.0000 0.0000 0.5000; neighbours 6 O at 1.89–1.92 Å
Co ×2 at 0.5000 0.5000 0.5000; neighbours 6 O at 2.02–2.09 Å
O ×4 at 0.8672 0.9627 0.2585; neighbours 1 Mn at 1.89 Å, 1 Co at 2.02 Å, 3 Y at 2.23–3.13 Å
O ×4 at 0.3499 0.1834 0.5519; neighbours 1 Mn at 1.90 Å, 1 Co at 2.09 Å, 3 Y at 2.27–2.59 Å
O ×4 at 0.2346 0.7087 0.5574; neighbours 1 Mn at 1.92 Å, 1 Co at 2.09 Å, 3 Y at 2.28–2.63 Å
Volume 108.3 Å³ per formula unit, formation energy -2.885 eV/atom

* * *

## Crystal structure (±3 kJ/mol per atom)

### Li8Ni5O10
Space group P-1 (No. 2), 23 atoms in the conventional cell
Cell: a = 5.316 Å, b = 5.780 Å, c = 7.697 Å, α = 110.64 °, β = 90.82 °, γ = 116.11 °
Li ×2 at 0.6197 0.3784 0.9959; neighbours 4 O at 1.87–1.98 Å
Li ×2 at 0.1830 0.2082 0.5702; neighbours 4 O at 1.82–1.95 Å
Li ×2 at 0.4398 0.0259 0.6392; neighbours 4 O at 1.80–2.03 Å
Li ×2 at 0.0011 0.7936 0.1762; neighbours 4 O at 1.85–2.01 Å
Ni ×2 at 0.5960 0.6871 0.7044; neighbours 6 O at 1.91–2.27 Å
Ni ×1 at 0.0000 0.5000 0.5000; neighbours 6 O at 2.08–2.15 Å
Ni ×2 at 0.8139 0.1155 0.1061; neighbours 6 O at 2.03–2.17 Å
O ×2 at 0.8176 0.4872 0.2485; neighbours 3 Li at 1.82–1.94 Å, 3 Ni at 2.03–2.12 Å
O ×2 at 0.4375 0.6755 0.4688; neighbours 3 Li at 1.89–2.03 Å, 3 Ni at 1.96–2.15 Å
O ×2 at 0.0444 0.8983 0.6526; neighbours 4 Li at 1.82–1.95 Å, 3 Ni at 2.04–2.27 Å
O ×2 at 0.6218 0.0445 0.8470; neighbours 3 Li at 1.80–1.87 Å, 3 Ni at 1.91–2.17 Å
O ×2 at 0.2396 0.2897 0.0632; neighbours 3 Ni at 1.91–2.12 Å, 3 Li at 1.95–2.01 Å
Volume 194.7 Å³ per formula unit, formation energy −3595 kJ/mol